Relaxed crystal structures (computed, machine-learned potential, ±0.07 eV/atom)

YPaTc2
Space group Fm-3m (No. 225), 16 atoms in the conventional cell
Cell: a = 6.814 Å
Y ×4 at 0.0000 0.0000 0.0000; neighbours 8 Tc at 2.95 Å, 6 Pa at 3.41 Å
Pa ×4 at 0.5000 0.5000 0.5000; neighbours 8 Tc at 2.95 Å, 6 Y at 3.41 Å, 12 Pa at 4.82 Å
Tc ×8 at 0.7500 0.2500 0.2500; neighbours 4 Y at 2.95 Å, 4 Pa at 2.95 Å, 6 Tc at 3.41 Å
Volume 79.1 Å³ per formula unit, formation energy -0.136 eV/atom

CaGd2O4
Space group Pnma (No. 62), 28 atoms in the conventional cell
Cell: a = 9.688 Å, b = 3.433 Å, c = 11.757 Å
Ca ×4 at 0.7566 0.2500 0.1473; neighbours 8 O at 2.42–3.04 Å
Gd ×4 at 0.5630 0.2500 0.8825; neighbours 6 O at 2.19–2.42 Å
Gd ×4 at 0.6007 0.2500 0.3927; neighbours 7 O at 2.28–2.78 Å
O ×4 at 0.4809 0.7500 0.7892; neighbours 3 Gd at 2.19–2.28 Å, 2 Ca at 2.42–3.04 Å
O ×4 at 0.5650 0.2500 0.5871; neighbours 3 Gd at 2.31–2.36 Å, 2 Ca at 2.54 Å
O ×4 at 0.6492 0.7500 0.0092; neighbours 4 Gd at 2.42–2.78 Å, 2 Ca at 2.58 Å
O ×4 at 0.7285 0.7500 0.3049; neighbours 3 Gd at 2.22–2.35 Å, 2 Ca at 2.54 Å
Volume 97.8 Å³ per formula unit, formation energy -3.590 eV/atom

Ba2PdH2S10O34
Space group P-1 (No. 2), 49 atoms in the conventional cell
Cell: a = 8.823 Å, b = 9.259 Å, c = 9.375 Å, α = 60.45 °, β = 80.02 °, γ = 87.69 °
Ba ×2 at 0.7392 0.6964 0.0867; neighbours 10 O at 2.70–3.21 Å
H ×2 at 0.5736 0.1531 0.4386; neighbours 1 O at 1.00 Å
Pd ×1 at 0.0000 0.0000 0.5000; neighbours 4 O at 2.00–2.02 Å
S ×2 at 0.6481 0.1498 0.7312; neighbours 4 O at 1.43–1.71 Å
S ×2 at 0.6981 0.4974 0.5967; neighbours 4 O at 1.41–1.57 Å
S ×2 at 0.9266 0.6196 0.7063; neighbours 4 O at 1.42–1.67 Å
S ×2 at 0.8648 0.0333 0.2088; neighbours 4 O at 1.42–1.64 Å
S ×2 at 0.6119 0.2466 0.1769; neighbours 4 O at 1.41–1.59 Å
O ×2 at 0.5030 0.1659 0.8161; neighbours 1 S at 1.43 Å, 1 Ba at 2.70 Å
O ×2 at 0.6475 0.1711 0.5695; neighbours 1 S at 1.43 Å
O ×2 at 0.7405 0.0213 0.8302; neighbours 1 S at 1.43 Å, 1 Ba at 2.77 Å
O ×2 at 0.7580 0.3185 0.6885; neighbours 2 S at 1.56–1.71 Å
O ×2 at 0.5776 0.5193 0.7040; neighbours 1 S at 1.41 Å, 1 Ba at 3.21 Å
O ×2 at 0.6779 0.5381 0.4346; neighbours 1 S at 1.42 Å, 1 Ba at 2.80 Å
O ×2 at 0.8490 0.5996 0.5662; neighbours 2 S at 1.57–1.67 Å
O ×2 at 0.8044 0.6582 0.8007; neighbours 1 S at 1.42 Å, 1 Ba at 2.83 Å
O ×2 at 0.0009 0.4686 0.7901; neighbours 1 S at 1.42 Å, 1 Ba at 2.80 Å
O ×2 at 0.0373 0.7581 0.5884; neighbours 1 S at 1.47 Å, 1 Pd at 2.00 Å
O ×2 at 0.8300 0.9862 0.3871; neighbours 1 S at 1.48 Å, 1 Pd at 2.02 Å
O ×2 at 0.8729 0.8949 0.1816; neighbours 1 S at 1.42 Å, 1 Ba at 2.78 Å
O ×2 at 0.9800 0.1648 0.1140; neighbours 1 S at 1.42 Å, 1 Ba at 2.75 Å
O ×2 at 0.7030 0.1093 0.1461; neighbours 2 S at 1.59–1.64 Å
O ×2 at 0.5240 0.1463 0.3536; neighbours 1 H at 1.00 Å, 1 S at 1.52 Å
O ×2 at 0.5059 0.2961 0.0664; neighbours 1 S at 1.41 Å, 1 Ba at 2.78 Å
O ×2 at 0.7200 0.3641 0.1637; neighbours 1 S at 1.42 Å, 1 Ba at 2.80 Å
Volume 655.3 Å³ per formula unit, formation energy -1.587 eV/atom

* * *

Relaxed crystal structures (±0.07 eV per atom)

RhP2ClF6
Space group P2_1/c (No. 14), 80 atoms in the conventional cell
Cell: a = 10.280 Å, b = 9.769 Å, c = 14.621 Å, β = 113.38 °
P ×4 at 0.4776 0.2381 0.4527; neighbours 3 F at 1.53 Å, 1 Rh at 2.13 Å
P ×4 at 0.8787 0.0540 0.8008; neighbours 3 F at 1.54 Å, 1 Rh at 2.13 Å
P ×4 at 0.0432 0.7193 0.0323; neighbours 3 F at 1.54 Å, 1 Rh at 2.13 Å
P ×4 at 0.3986 0.0325 0.7922; neighbours 3 F at 1.54 Å, 1 Rh at 2.13 Å
Rh ×4 at 0.8568 0.0855 0.9382; neighbours 2 P at 2.13 Å, 2 Cl at 2.39 Å
Rh ×4 at 0.4331 0.5740 0.5679; neighbours 2 P at 2.13 Å, 2 Cl at 2.40 Å
Cl ×4 at 0.7828 0.3758 0.5723; neighbours 2 Rh at 2.40 Å
Cl ×4 at 0.7034 0.6090 0.4042; neighbours 2 Rh at 2.39 Å
F ×4 at 0.1445 0.9051 0.5560; neighbours 1 P at 1.55 Å
F ×4 at 0.5088 0.3081 0.0597; neighbours 1 P at 1.53 Å
F ×4 at 0.9461 0.6682 0.0825; neighbours 1 P at 1.54 Å
F ×4 at 0.6825 0.7909 0.5958; neighbours 1 P at 1.54 Å
F ×4 at 0.5298 0.1087 0.4171; neighbours 1 P at 1.54 Å
F ×4 at 0.7528 0.5861 0.7353; neighbours 1 P at 1.54 Å
F ×4 at 0.0943 0.4074 0.7261; neighbours 1 P at 1.54 Å
F ×4 at 0.9505 0.6829 0.9233; neighbours 1 P at 1.54 Å
F ×4 at 0.0119 0.8684 0.2268; neighbours 1 P at 1.54 Å
F ×4 at 0.4204 0.4170 0.1996; neighbours 1 P at 1.54 Å
F ×4 at 0.3647 0.8812 0.7623; neighbours 1 P at 1.54 Å
F ×4 at 0.2548 0.5848 0.7938; neighbours 1 P at 1.54 Å
Volume 168.5 Å³ per formula unit, formation energy -22.09 eV per formula unit

---

ThPd2Sn
Space group Fm-3m (No. 225), 16 atoms in the conventional cell
Cell: a = 6.888 Å
Th ×4 at 0.0000 0.5000 0.0000; neighbours 8 Pd at 2.98 Å, 6 Sn at 3.44 Å, 12 Th at 4.87 Å
Sn ×4 at 0.0000 0.5000 0.5000; neighbours 8 Pd at 2.98 Å, 6 Th at 3.44 Å
Pd ×8 at 0.7500 0.2500 0.2500; neighbours 4 Sn at 2.98 Å, 4 Th at 2.98 Å, 6 Pd at 3.44 Å
Volume 81.7 Å³ per formula unit, formation energy -3.57 eV per formula unit
Same arrangement of atoms: YbTaRu2, LiAcRh2, TmThTc2, YbPrRh2

---

Tc2ReAl
Space group F-43m (No. 216), 16 atoms in the conventional cell
Cell: a = 6.101 Å
Al ×4 at 0.2500 0.7500 0.7500; neighbours 10 Tc at 2.64–3.05 Å, 4 Re at 2.64 Å
Re ×4 at 0.5000 0.5000 0.0000; neighbours 10 Tc at 2.64–3.05 Å, 4 Al at 2.64 Å
Tc ×4 at 0.5000 0.5000 0.5000; neighbours 4 Al at 2.64 Å, 4 Tc at 2.64 Å, 6 Re at 3.05 Å
Tc ×4 at 0.7500 0.7500 0.7500; neighbours 4 Tc at 2.64 Å, 4 Re at 2.64 Å, 6 Al at 3.05 Å
Volume 56.8 Å³ per formula unit, formation energy -0.15 eV per formula unit
Same arrangement of atoms: Li2IrSn, Sc2MnGe, Li2CdTl, Ti2MnAl

---

Na3NiBPO7
Space group P2_1/m (No. 11), 26 atoms in the conventional cell
Cell: a = 5.043 Å, b = 6.673 Å, c = 8.673 Å, β = 92.25 °
Na ×2 at 0.2772 0.7500 0.4167; neighbours 6 O at 2.32–2.85 Å
Na ×4 at 0.7567 0.9883 0.2297; neighbours 7 O at 2.30–2.75 Å
Ni ×2 at 0.2826 0.2500 0.1623; neighbours 6 O at 1.88–2.12 Å
B ×2 at 0.2227 0.2500 0.4294; neighbours 3 O at 1.32–1.39 Å
P ×2 at 0.2222 0.7500 0.0795; neighbours 4 O at 1.53–1.55 Å
O ×2 at 0.8081 0.7500 0.4199; neighbours 1 B at 1.32 Å, 4 Na at 2.30–2.68 Å
O ×2 at 0.4634 0.2500 0.3562; neighbours 1 B at 1.39 Å, 1 Ni at 1.88 Å, 3 Na at 2.32–2.56 Å
O ×2 at 0.0249 0.2500 0.3130; neighbours 1 B at 1.39 Å, 1 Ni at 1.88 Å, 3 Na at 2.31–2.85 Å
O ×4 at 0.2864 0.9334 0.1807; neighbours 1 P at 1.53 Å, 1 Ni at 2.12 Å, 3 Na at 2.39–2.75 Å
O ×2 at 0.9210 0.7500 0.0336; neighbours 1 P at 1.55 Å, 1 Ni at 1.95 Å, 2 Na at 2.49 Å
O ×2 at 0.6233 0.2500 0.0683; neighbours 1 P at 1.53 Å, 1 Ni at 1.93 Å, 2 Na at 2.32 Å
Volume 145.8 Å³ per formula unit, formation energy -28.85 eV per formula unit

---

SnO2
Space group P1 (No. 1), 102 atoms in the conventional cell
Cell: a = 10.679 Å, b = 11.109 Å, c = 11.672 Å, α = 98.45 °, β = 92.76 °, γ = 90.49 °
Sn: neighbours 3 to 8 O at 1.92–2.91 Å
O: neighbours 1 to 4 Sn at 1.92–2.91 Å, 0 to 1 O at 1.31–1.50 Å
Volume 40.2 Å³ per formula unit, formation energy -4.60 eV per formula unit

---

H2SO4
Space group C2/c (No. 15), 28 atoms in the conventional cell
Cell: a = 8.172 Å, b = 4.625 Å, c = 8.467 Å, β = 111.40 °
H ×8 at 0.3738 0.1504 0.3669; neighbours 1 O at 0.99 Å
S ×4 at 0.0000 0.9300 0.2500; neighbours 4 O at 1.42–1.54 Å
O ×8 at 0.9935 0.7276 0.3918; neighbours 1 H at 0.99 Å, 1 S at 1.54 Å
O ×8 at 0.1595 0.0879 0.3201; neighbours 1 S at 1.42 Å
Volume 74.5 Å³ per formula unit, formation energy -9.01 eV per formula unit

---

NaIO4
Space group P1 (No. 1), 12 atoms in the conventional cell
Cell: a = 4.854 Å, b = 6.014 Å, c = 6.812 Å, α = 112.85 °, β = 109.76 °, γ = 90.23 °
Na ×1 at 0.5818 0.1582 0.3146; neighbours 6 O at 2.26–2.94 Å
Na ×1 at 0.8438 0.9039 0.8775; neighbours 7 O at 2.35–2.91 Å
I ×1 at 0.0747 0.7335 0.3524; neighbours 4 O at 1.78–2.28 Å
I ×1 at 0.4253 0.3929 0.8434; neighbours 4 O at 1.79–2.15 Å
O ×1 at 0.4835 0.6959 0.4598; neighbours 1 O at 1.53 Å, 1 I at 1.92 Å, 1 Na at 2.56 Å
O ×1 at 0.3533 0.4857 0.4907; neighbours 1 O at 1.53 Å, 1 I at 2.28 Å, 1 Na at 2.37 Å
O ×1 at 0.5447 0.7128 0.0296; neighbours 1 I at 1.80 Å, 2 Na at 2.54–2.59 Å
O ×1 at 0.0740 0.3885 0.9495; neighbours 1 O at 1.48 Å, 1 I at 2.07 Å, 1 Na at 2.91 Å
O ×1 at 0.0654 0.9230 0.6259; neighbours 1 I at 1.78 Å, 1 Na at 2.35 Å
O ×1 at 0.6071 0.2505 0.0289; neighbours 1 I at 1.79 Å, 2 Na at 2.26–2.42 Å
O ×1 at 0.1278 0.9763 0.2700; neighbours 1 I at 1.80 Å, 3 Na at 2.33–2.94 Å
O ×1 at 0.8178 0.4053 0.7652; neighbours 1 O at 1.48 Å, 1 I at 2.15 Å, 2 Na at 2.65–2.78 Å
Volume 85.2 Å³ per formula unit, formation energy -3.53 eV per formula unit

---

YbNiGa
Space group Pnma (No. 62), 12 atoms in the conventional cell
Cell: a = 6.686 Å, b = 4.183 Å, c = 7.405 Å
Yb ×4 at 0.5232 0.7500 0.6864; neighbours 6 Ni at 2.81–3.54 Å, 6 Ga at 2.97–3.11 Å, 6 Yb at 3.47–4.18 Å
Ga ×4 at 0.6595 0.7500 0.0681; neighbours 4 Ni at 2.50–2.54 Å, 6 Yb at 2.97–3.11 Å
Ni ×4 at 0.7824 0.7500 0.3873; neighbours 4 Ga at 2.50–2.54 Å, 6 Yb at 2.81–3.54 Å
Volume 51.8 Å³ per formula unit, formation energy -1.57 eV per formula unit